Crystal structure (computed, ±0.03 eV/atom)

### Fe2O3
Space group P1 (No. 1), 80 atoms in the conventional cell
Cell: a = 9.926 Å, b = 9.964 Å, c = 10.310 Å, α = 75.48 °, β = 83.77 °, γ = 80.50 °
Fe: neighbours 4 to 6 O at 1.77–2.51 Å, 0 to 2 Fe at 2.65 Å
O: neighbours 2 to 4 Fe at 1.77–2.51 Å, 0 to 1 O at 1.44 Å
Volume 60.7 Å³ per formula unit, formation energy -1.464 eV/atom

Crystal structures

### FeO
Space group P1 (No. 1), 80 atoms in the conventional cell
Cell: a = 8.553 Å, b = 10.522 Å, c = 11.128 Å, α = 89.61 °, β = 86.12 °, γ = 87.98 °
Fe: neighbours 3 to 6 O at 1.86–2.58 Å, 0 to 2 Fe at 2.52–2.66 Å
O: neighbours 3 to 5 Fe at 1.86–2.58 Å
Volume 25.0 Å³ per formula unit, formation energy -1.212 eV/atom

### Fe7O8
Space group P-1 (No. 2), 15 atoms in the conventional cell
Cell: a = 5.977 Å, b = 5.992 Å, c = 6.014 Å, α = 119.44 °, β = 90.52 °, γ = 119.63 °
Fe ×1 at 0.0000 0.5000 0.0000; neighbours 6 O at 2.07–2.19 Å
Fe ×1 at 0.0000 0.5000 0.5000; neighbours 6 O at 2.05–2.22 Å
Fe ×1 at 0.5000 0.5000 0.0000; neighbours 6 O at 2.07–2.22 Å
Fe ×1 at 0.5000 0.0000 0.0000; neighbours 6 O at 2.03–2.11 Å
Fe ×1 at 0.5000 0.5000 0.5000; neighbours 6 O at 2.04–2.22 Å
Fe ×1 at 0.0000 0.0000 0.5000; neighbours 6 O at 2.12–2.25 Å
Fe ×1 at 0.0000 0.0000 0.0000; neighbours 6 O at 2.01–2.03 Å
O ×2 at 0.7369 0.4742 0.2365; neighbours 6 Fe at 2.03–2.25 Å
O ×2 at 0.2467 0.0174 0.7709; neighbours 5 Fe at 2.03–2.22 Å
O ×2 at 0.2335 0.4685 0.2526; neighbours 5 Fe at 2.01–2.22 Å
O ×2 at 0.2405 0.9825 0.2188; neighbours 5 Fe at 2.01–2.23 Å
Volume 153.7 Å³ per formula unit, formation energy -1.445 eV/atom

### Fe3O
Space group P-1 (No. 2), 8 atoms in the conventional cell
Cell: a = 2.674 Å, b = 5.430 Å, c = 6.397 Å, α = 101.48 °, β = 97.64 °, γ = 101.58 °
Fe ×2 at 0.2433 0.8650 0.6729; neighbours 3 O at 2.06–2.12 Å, 2 Fe at 2.43 Å
Fe ×2 at 0.5366 0.5456 0.3161; neighbours 2 O at 2.01–2.06 Å, 3 Fe at 2.43–2.52 Å
Fe ×2 at 0.0161 0.7593 0.0075; neighbours 1 O at 2.01 Å, 3 Fe at 2.44–2.65 Å
O ×2 at 0.1476 0.8380 0.3333; neighbours 6 Fe at 2.01–2.12 Å
Volume 43.9 Å³ per formula unit, formation energy -0.505 eV/atom

### FeO2
Space group Cmcm (No. 63), 12 atoms in the conventional cell
Cell: a = 2.771 Å, b = 12.257 Å, c = 4.019 Å
Fe ×4 at 0.0000 0.6726 0.7500; neighbours 6 O at 1.78–2.08 Å
O ×4 at 0.5000 0.7834 0.7500; neighbours 4 Fe at 1.94–2.08 Å
O ×4 at 0.5000 0.5807 0.7500; neighbours 2 Fe at 1.78 Å
Volume 34.1 Å³ per formula unit, formation energy -1.149 eV/atom